# Relaxed crystal structures (computed, machine-learned potential, ±0.03 eV/atom)

### Li4Cr3VO8
Space group C2/m (No. 12), 32 atoms in the conventional cell
Cell: a = 10.134 Å, b = 5.786 Å, c = 5.023 Å, β = 109.46 °
Li ×4 at 0.2512 0.5000 0.5056
Li ×4 at 0.2500 0.2500 0.0000
V ×2 at 0.5000 0.0000 0.0000
Cr ×2 at 0.5000 0.5000 0.0000
Cr ×4 at 0.5000 0.2496 0.5000
O ×4 at 0.3850 0.0000 0.2605
O ×4 at 0.3872 0.5000 0.2570
O ×8 at 0.3861 0.2513 0.7560
Volume 138.9 Å³ per formula unit, formation energy -2.437 eV/atom

### Li10Cr3V5O16
Space group Cm (No. 8), 68 atoms in the conventional cell
Cell: a = 10.170 Å, b = 5.853 Å, c = 9.727 Å, β = 90.28 °
Li ×2 at 0.8029 0.0000 0.4541
Li ×2 at 0.9967 0.0000 0.5278
Li ×4 at 0.5976 0.2038 0.4552
Li ×2 at 0.6648 0.0000 0.2378
Li ×4 at 0.9003 0.7085 0.9547
Li ×2 at 0.8311 0.5000 0.7384
Li ×2 at 0.6964 0.5000 0.9564
Li ×2 at 0.9977 0.0000 0.0294
V ×4 at 0.5822 0.7537 0.7290
V ×2 at 0.6639 0.0000 0.9841
V ×2 at 0.8307 0.5000 0.4844
V ×2 at 0.6676 0.5000 0.2294
Cr ×2 at 0.8299 0.0000 0.7272
Cr ×4 at 0.9142 0.7478 0.2275
O ×2 at 0.8369 0.0000 0.1115
O ×4 at 0.7456 0.2403 0.8453
O ×4 at 0.5797 0.2596 0.1125
O ×2 at 0.9937 0.0000 0.8436
O ×2 at 0.6685 0.0000 0.6070
O ×2 at 0.5026 0.0000 0.8461
O ×4 at 0.9178 0.7575 0.6120
O ×2 at 0.9910 0.5000 0.3452
O ×4 at 0.7520 0.7418 0.3445
O ×2 at 0.8360 0.5000 0.1097
O ×2 at 0.6580 0.5000 0.6110
O ×2 at 0.9939 0.0000 0.3412
Volume 289.5 Å³ per formula unit, formation energy -2.310 eV/atom